Lowest-energy products of mixtures of solids, 0 K (computed)

3 Rb2O + 2 Tb → 6 Rb + Tb2O3   -888 ± 20 kJ/mol
Ag2O + Hg → 2 Ag + HgO   -55 ± 8 kJ/mol
3 SnCl4 + 4 Sm → Sn + 4 SmCl2 + 2 SnCl2   -2233 ± 40 kJ/mol
4 InI3 + 3 Th → 4 In + 3 ThI4   -1115 ± 40 kJ/mol